Lowest-energy products of mixtures of solids, 0 K (calculated, from a machine-learned potential)

SrCl2 + Nb: no products of lower energy found
IrO2 + 2 Pb = Ir + 2 PbO   -185 ± 10 kJ/mol
SiS2 + Os: no products of lower energy found
Hg2F2 + Co = 2 Hg + CoF2   -185 ± 10 kJ/mol
Ho2Te3 + Mg = 2 HoTe + MgTe   -6 ± 20 kJ/mol
Tb2S3 + Tm2S3: no products of lower energy found
CuO + Ac2O3: no products of lower energy found
ThCl4 + Hf: no products of lower energy found
HfS2 + 2 Ba = Hf + 2 BaS   -432 ± 16 kJ/mol
Ce2Se3 + 3 Ba = 2 Ce + 3 BaSe   -301 ± 30 kJ/mol

AcCl3 + 3 Na ⟶ Ac + 3 NaCl   -31 ± 3 kcal/mol
TbN + Y ⟶ Tb + YN   -5 ± 6 kcal/mol
3 CdTe + 2 La ⟶ 3 Cd + La2Te3   -137 ± 7 kcal/mol

PmBr3 + Rh: no products of lower energy found
Sb2S3 + 2 Y -> 2 Sb + Y2S3   -10.66 ± 0.2 eV
Cr2S3 + 2 Ho -> 2 Cr + Ho2S3   -7.38 ± 0.2 eV
Pm2S3 + Ir2S3: no products of lower energy found